## EuHo2E4 in Pnma (No. 62): E = O, S and Se (computed, ±0.03 eV/atom)

EuHo2O4: a 9.982 Å; b 3.389 Å; c 11.852 Å; formation energy -3.683 eV/atom. EuHo2S4: a 11.797 Å; b 3.956 Å; c 14.189 Å; formation energy -2.456 eV/atom. EuHo2Se4: a 12.356 Å; b 4.107 Å; c 14.788 Å; formation energy -2.254 eV/atom.

---

## AIr4B4 in P4_2/n (No. 86): A = La, Pr, Nd, Eu and Tb (±0.05 eV per atom)

compound: LaIr4B4, PrIr4B4, NdIr4B4, EuIr4B4, TbIr4B4
a (Å): 7.672, 7.632, 7.621, 7.613, 7.573
c (Å): 3.951, 3.947, 3.945, 3.957, 3.946
volume per formula unit (Å³): 116.3, 114.9, 114.6, 114.7, 113.1
A–B distance (Å): 2.92, 2.89, 2.89, 2.89, 2.86
formation energy from the elements (eV per formula unit): -4.68, -4.76, -4.75, -3.96, -4.60

---

## J2EuS4 in I-42d (No. 122): J = La, Pr, Nd and Lu (±0.03 eV per atom)

La2EuS4: a 8.709 Å; c 8.681 Å; energy of formation -17.57 eV per formula unit. Pr2EuS4: a 8.589 Å; c 8.549 Å; energy of formation -17.20 eV per formula unit. Nd2EuS4: a 8.553 Å; c 8.516 Å; energy of formation -17.16 eV per formula unit. Lu2EuS4: a 8.332 Å; c 8.286 Å; energy of formation -16.36 eV per formula unit.

---

## RNi2Sb2 in I4/mmm (No. 139): R = Pr, Nd, Sm, Eu and Gd (±5 kJ/mol per atom)

compound  a (Å)  c (Å)   R–Sb distance (Å)  formation energy from the elements (kJ/mol)
PrNi2Sb2  4.323  10.564  3.37               -357
NdNi2Sb2  4.308  10.574  3.36               -350
SmNi2Sb2  4.296  10.564  3.35               -337
EuNi2Sb2  4.365  10.732  3.41               -314
GdNi2Sb2  4.272  10.554  3.33               -316

---

## JNi9Si2 in I4_1/amd (No. 141): J = Pr, Nd, Sm and Eu (±1.2 kcal/mol per atom)

compound: PrNi9Si2, NdNi9Si2, SmNi9Si2, EuNi9Si2
a (Å): 9.778, 9.768, 9.746, 9.747
c (Å): 6.187, 6.178, 6.165, 6.170
energy of formation (kcal/mol): -127, -127, -127, -105

---

## FeLSe in P2_1/c (No. 14): L = P, As and Sb (±0.03 eV per atom)

compound  a (Å)  b (Å)  c (Å)  β (°)  L–Fe distance (Å)  formation energy (eV per formula unit)
FePSe     5.714  5.688  5.772  112.5  2.28               -1.21
FeAsSe    5.893  5.834  5.934  112.8  2.38               -1.11
FeSbSe    6.191  6.088  6.203  113.2  2.55               -1.01